# Crystal structures (calculated, ±0.07 eV/atom)

### UIrPt4
Space group F-43m (No. 216), 24 atoms in the conventional cell
Cell: a = 7.379 Å
U ×4 at 0.7500 0.7500 0.2500; neighbours 12 Pt at 3.06 Å, 4 Ir at 3.20 Å
Ir ×4 at 0.5000 0.5000 0.0000; neighbours 12 Pt at 3.06 Å, 4 U at 3.20 Å
Pt ×16 at 0.1255 0.6255 0.1255; neighbours 6 Pt at 2.60–2.62 Å, 3 Ir at 3.06 Å, 3 U at 3.06 Å
Volume 100.5 Å³ per formula unit, formation energy -0.384 eV/atom

### IrPtZn2
Space group Fm-3m (No. 225), 16 atoms in the conventional cell
Cell: a = 6.025 Å
Zn ×8 at 0.7500 0.2500 0.2500; neighbours 4 Pt at 2.61 Å, 4 Ir at 2.61 Å, 6 Zn at 3.01 Å
Ir ×4 at 0.0000 0.5000 0.5000; neighbours 8 Zn at 2.61 Å, 6 Pt at 3.01 Å
Pt ×4 at 0.0000 0.0000 0.5000; neighbours 8 Zn at 2.61 Å, 6 Ir at 3.01 Å
Volume 54.7 Å³ per formula unit, formation energy -0.399 eV/atom